## Crystal structures (calculated, ±0.7 kcal/mol per atom)

Na2ZnSi3O8
Space group P2_1 (No. 4), 28 atoms in the conventional cell
Cell: a = 6.363 Å, b = 8.569 Å, c = 6.636 Å, β = 103.82 °
Na ×2; neighbours 6 O at 2.36–2.92 Å
Na ×2; neighbours 7 O at 2.33–2.69 Å
Zn ×2; neighbours 4 O at 1.93 Å
Si ×2; neighbours 4 O at 1.58–1.64 Å
Si ×2; neighbours 4 O at 1.57–1.64 Å
Si ×2; neighbours 4 O at 1.59–1.66 Å
O ×2; neighbours 2 Si at 1.64 Å, 2 Na at 2.53–2.80 Å
O ×2; neighbours 1 Si at 1.58 Å, 1 Zn at 1.93 Å, 2 Na at 2.36–2.69 Å
O ×2; neighbours 2 Si at 1.62–1.65 Å, 1 Na at 2.49 Å
O ×2; neighbours 1 Si at 1.59 Å, 1 Zn at 1.95 Å, 2 Na at 2.33–2.56 Å
O ×2; neighbours 1 Si at 1.60 Å, 1 Zn at 1.94 Å, 2 Na at 2.41 Å
O ×2; neighbours 1 Si at 1.57 Å, 1 Zn at 1.95 Å, 2 Na at 2.53–2.57 Å
O ×2; neighbours 2 Si at 1.63–1.66 Å, 1 Na at 2.92 Å
O ×2; neighbours 2 Si at 1.63 Å, 1 Na at 2.53 Å
Volume 175.7 Å³ per formula unit, formation energy -906 kcal/mol

---

Na2ZnSi2O6
Space group C2/c (No. 15), 44 atoms in the conventional cell
Cell: a = 6.121 Å, b = 9.514 Å, c = 9.868 Å, β = 92.48 °
Na ×8; neighbours 5 O at 2.26–2.67 Å
Zn ×4; neighbours 4 O at 1.94–1.98 Å
Si ×8; neighbours 4 O at 1.60–1.65 Å
O ×4; neighbours 2 Si at 1.65 Å, 2 Na at 2.67 Å
O ×8; neighbours 1 Si at 1.61 Å, 1 Zn at 1.94 Å, 2 Na at 2.26–2.60 Å
O ×8; neighbours 1 Si at 1.60 Å, 1 Zn at 1.98 Å, 2 Na at 2.29–2.35 Å
O ×4; neighbours 2 Si at 1.62 Å
Volume 143.5 Å³ per formula unit, formation energy -681 kcal/mol

---

Na2ZnSi2O6
Space group Fdd2 (No. 43), 88 atoms in the conventional cell
Cell: a = 7.085 Å, b = 21.314 Å, c = 7.405 Å
Na ×16; neighbours 6 O at 2.25–3.05 Å
Zn ×8; neighbours 4 O at 1.93–1.95 Å
Si ×16; neighbours 4 O at 1.59–1.66 Å
O ×16; neighbours 1 Si at 1.59 Å, 1 Zn at 1.93 Å, 2 Na at 2.25–3.05 Å
O ×16; neighbours 2 Si at 1.66 Å, 2 Na at 2.45–2.51 Å
O ×16; neighbours 1 Si at 1.60 Å, 1 Zn at 1.95 Å, 2 Na at 2.34 Å
Volume 139.8 Å³ per formula unit, formation energy -684 kcal/mol

---

Na2ZnSiO4
Space group Pna2_1 (No. 33), 32 atoms in the conventional cell
Cell: a = 10.825 Å, b = 5.228 Å, c = 7.047 Å
Na ×4; neighbours 5 O at 2.28–2.70 Å
Na ×4; neighbours 5 O at 2.23–3.01 Å
Zn ×4; neighbours 4 O at 1.93–1.97 Å
Si ×4; neighbours 4 O at 1.63 Å
O ×4; neighbours 1 Si at 1.64 Å, 1 Zn at 1.95 Å, 3 Na at 2.24–2.70 Å
O ×4; neighbours 1 Si at 1.64 Å, 1 Zn at 1.97 Å, 3 Na at 2.29–3.01 Å
O ×4; neighbours 1 Si at 1.63 Å, 1 Zn at 1.93 Å, 2 Na at 2.23–2.28 Å
O ×4; neighbours 1 Si at 1.63 Å, 1 Zn at 1.96 Å, 2 Na at 2.26–2.32 Å
Volume 99.7 Å³ per formula unit, formation energy -458 kcal/mol

---

Na2Zn3Si2O8
Space group P1 (No. 1), 45 atoms in the conventional cell
Cell: a = 5.107 Å, b = 8.792 Å, c = 13.393 Å, α = 72.20 °, β = 79.62 °, γ = 89.00 °
Na ×1; neighbours 6 O at 2.24–2.63 Å
Na ×1; neighbours 4 O at 2.25–2.40 Å
Na ×1; neighbours 6 O at 2.31–3.01 Å
Na ×1; neighbours 6 O at 2.16–3.04 Å
Na ×1; neighbours 6 O at 2.31–2.50 Å
Na ×1; neighbours 5 O at 2.31–3.00 Å
Zn ×1; neighbours 4 O at 1.93–1.99 Å
Zn ×1; neighbours 4 O at 1.94–1.99 Å
Zn ×1; neighbours 4 O at 1.93–2.02 Å
Zn ×1; neighbours 4 O at 1.91–2.01 Å
Zn ×1; neighbours 4 O at 1.92–1.99 Å
Zn ×1; neighbours 4 O at 1.92–1.99 Å
Zn ×1; neighbours 4 O at 1.92–2.03 Å
Zn ×1; neighbours 4 O at 1.94–1.98 Å
Zn ×1; neighbours 4 O at 1.95–1.98 Å
Si ×1; neighbours 4 O at 1.62–1.64 Å
Si ×1; neighbours 4 O at 1.61–1.65 Å
Si ×1; neighbours 4 O at 1.61–1.65 Å
Si ×1; neighbours 4 O at 1.60–1.66 Å
Si ×1; neighbours 4 O at 1.62–1.66 Å
Si ×1; neighbours 4 O at 1.61–1.64 Å
O ×1; neighbours 1 Si at 1.63 Å, 2 Zn at 1.95 Å
O ×1; neighbours 1 Si at 1.62 Å, 1 Zn at 1.92 Å, 2 Na at 2.39 Å
O ×1; neighbours 1 Si at 1.64 Å, 2 Zn at 1.97 Å
O ×1; neighbours 1 Si at 1.64 Å, 2 Zn at 1.96–1.99 Å, 1 Na at 3.00 Å
O ×1; neighbours 1 Si at 1.64 Å, 2 Zn at 1.94–1.99 Å, 1 Na at 3.01 Å
O ×1; neighbours 1 Si at 1.64 Å, 2 Zn at 1.96 Å
O ×1; neighbours 1 Si at 1.62 Å, 1 Zn at 1.94 Å, 2 Na at 2.24–2.37 Å
O ×1; neighbours 1 Si at 1.61 Å, 1 Zn at 1.97 Å, 2 Na at 2.27–2.31 Å
O ×1; neighbours 1 Si at 1.63 Å, 2 Zn at 1.93–1.95 Å
O ×1; neighbours 1 Si at 1.65 Å, 2 Zn at 1.97–1.98 Å, 1 Na at 2.46 Å
O ×1; neighbours 1 Si at 1.63 Å, 1 Zn at 1.93 Å, 2 Na at 2.34–2.48 Å
O ×1; neighbours 1 Si at 1.62 Å, 1 Zn at 1.94 Å, 3 Na at 2.25–3.04 Å
O ×1; neighbours 1 Si at 1.62 Å, 1 Zn at 1.94 Å, 2 Na at 2.31 Å
O ×1; neighbours 1 Si at 1.63 Å, 2 Zn at 1.92–1.96 Å
O ×1; neighbours 1 Si at 1.65 Å, 2 Zn at 1.98–2.03 Å, 1 Na at 2.41 Å
O ×1; neighbours 1 Si at 1.61 Å, 1 Zn at 1.92 Å, 2 Na at 2.40–2.53 Å
O ×1; neighbours 1 Si at 1.60 Å, 1 Zn at 1.99 Å, 2 Na at 2.31–2.38 Å
O ×1; neighbours 1 Si at 1.66 Å, 2 Zn at 1.97–2.02 Å, 1 Na at 2.50 Å
O ×1; neighbours 1 Si at 1.61 Å, 1 Zn at 1.96 Å, 2 Na at 2.16–2.57 Å
O ×1; neighbours 1 Si at 1.62 Å, 1 Zn at 1.91 Å, 2 Na at 2.24–2.29 Å
O ×1; neighbours 1 Si at 1.66 Å, 2 Zn at 1.99 Å, 1 Na at 2.56 Å
O ×1; neighbours 1 Si at 1.65 Å, 2 Zn at 1.95–2.01 Å, 1 Na at 2.63 Å
O ×1; neighbours 1 Si at 1.62 Å, 1 Zn at 1.95 Å, 3 Na at 2.32–3.01 Å
O ×1; neighbours 1 Si at 1.62 Å, 1 Zn at 1.92 Å, 2 Na at 2.35–2.37 Å
Volume 187.6 Å³ per formula unit, formation energy -856 kcal/mol

---

Na4ZrSi6O18
Space group Pnc2 (No. 30), 116 atoms in the conventional cell
Cell: a = 14.096 Å, b = 14.876 Å, c = 7.552 Å
Na ×4; neighbours 6 O at 2.33–2.60 Å
Na ×4; neighbours 8 O at 2.22–2.96 Å
Na ×2; neighbours 8 O at 2.28–3.05 Å
Na ×2; neighbours 8 O at 2.34–2.97 Å
Na ×4; neighbours 6 O at 2.16–2.88 Å
Zr ×4; neighbours 6 O at 2.06–2.11 Å
Si ×4; neighbours 4 O at 1.58–1.64 Å
Si ×4; neighbours 4 O at 1.59–1.67 Å
Si ×4; neighbours 4 O at 1.59–1.63 Å
Si ×4; neighbours 4 O at 1.59–1.63 Å
Si ×4; neighbours 4 O at 1.59–1.65 Å
Si ×4; neighbours 4 O at 1.60–1.64 Å
O ×4; neighbours 1 Si at 1.67 Å, 1 Na at 2.47 Å
O ×4; neighbours 2 Si at 1.60–1.64 Å, 1 Na at 2.97 Å
O ×4; neighbours 2 Si at 1.63 Å, 2 Na at 2.45–2.88 Å
O ×4; neighbours 2 Si at 1.61–1.63 Å, 2 Na at 2.38–2.96 Å
O ×4; neighbours 2 Si at 1.61–1.63 Å, 2 Na at 2.89–2.91 Å
O ×4; neighbours 2 Si at 1.61–1.63 Å, 1 Na at 2.87 Å
O ×4; neighbours 1 Si at 1.60 Å, 2 Na at 2.22–2.27 Å
O ×4; neighbours 1 Si at 1.59 Å, 1 Zr at 2.08 Å, 1 Na at 2.40 Å
O ×4; neighbours 1 Si at 1.59 Å, 1 Zr at 2.08 Å, 2 Na at 2.60–2.71 Å
O ×4; neighbours 1 Si at 1.59 Å, 1 Zr at 2.09 Å, 1 Na at 2.41 Å
O ×4; neighbours 1 Si at 1.59 Å, 1 Zr at 2.11 Å, 2 Na at 2.50–3.05 Å
O ×4; neighbours 2 Si at 1.61–1.64 Å, 1 Na at 2.65 Å
O ×4; neighbours 1 Si at 1.65 Å, 1 Na at 2.31 Å
O ×4; neighbours 1 Si at 1.58 Å, 2 Na at 2.16–2.32 Å
O ×4; neighbours 1 Si at 1.61 Å, 1 Zr at 2.06 Å, 2 Na at 2.34–2.71 Å
O ×4; neighbours 1 Si at 1.64 Å, 1 Na at 2.36 Å
O ×4; neighbours 1 Si at 1.61 Å, 1 Zr at 2.06 Å, 2 Na at 2.28–2.77 Å
O ×4; neighbours 1 Si at 1.61 Å, 2 Na at 2.33–2.60 Å
Volume 395.9 Å³ per formula unit, formation energy -1725 kcal/mol